## Relaxed crystal structures (computed, ±0.05 eV/atom)

NaMgH2SO5
Space group P1 (No. 1), 20 atoms in the conventional cell
Cell: a = 6.414 Å, b = 6.450 Å, c = 7.439 Å, α = 67.82 °, β = 88.43 °, γ = 64.20 °
Na ×1 at 0.3521 0.7258 0.2559; neighbours 5 O at 2.36–2.81 Å
Na ×1 at 0.5935 0.4254 0.8125; neighbours 5 O at 2.25–2.93 Å
Mg ×1 at 0.9072 0.2942 0.3716; neighbours 3 O at 2.06 Å
Mg ×1 at 0.5793 0.0930 0.5467; neighbours 4 O at 2.06–2.25 Å
H ×1 at 0.0754 0.2296 0.0483; neighbours 1 O at 0.98 Å
H ×1 at 0.8969 0.6175 0.7601; neighbours 1 O at 0.97 Å
H ×1 at 0.7809 0.7402 0.9088; neighbours 1 O at 0.97 Å
H ×1 at 0.2888 0.1624 0.1992; neighbours 1 O at 0.97 Å
S ×1 at 0.2298 0.1059 0.7723; neighbours 4 O at 1.46–1.51 Å
S ×1 at 0.7994 0.8518 0.2581; neighbours 4 O at 1.45–1.50 Å
O ×1 at 0.2881 0.8500 0.9093; neighbours 1 S at 1.46 Å, 2 Na at 2.38–2.93 Å
O ×1 at 0.7680 0.0804 0.0945; neighbours 1 S at 1.45 Å, 1 Na at 2.25 Å
O ×1 at 0.0073 0.2887 0.7971; neighbours 1 S at 1.47 Å, 1 Na at 2.42 Å
O ×1 at 0.8026 0.6641 0.1844; neighbours 1 S at 1.50 Å, 1 Mg at 2.06 Å, 1 Na at 2.81 Å
O ×1 at 0.2169 0.1255 0.5640; neighbours 1 S at 1.51 Å, 2 Mg at 2.07–2.25 Å
O ×1 at 0.0152 0.7376 0.3961; neighbours 1 S at 1.46 Å, 1 Na at 2.36 Å
O ×1 at 0.5926 0.9081 0.3647; neighbours 1 S at 1.50 Å, 1 Mg at 2.09 Å, 1 Na at 2.60 Å
O ×1 at 0.4178 0.1730 0.7928; neighbours 1 S at 1.48 Å, 1 Mg at 2.20 Å, 1 Na at 2.39 Å
O ×1 at 0.1313 0.1802 0.1859; neighbours 2 H at 0.97 Å, 1 Mg at 2.06 Å, 1 Na at 2.48 Å
O ×1 at 0.7568 0.7464 0.7777; neighbours 2 H at 0.97 Å, 1 Mg at 2.06 Å, 1 Na at 2.63 Å
Volume 126.6 Å³ per formula unit, formation energy −1.634 eV/atom

Na2MgH4S2O8
Space group P-1 (No. 2), 17 atoms in the conventional cell
Cell: a = 5.148 Å, b = 5.843 Å, c = 7.494 Å, α = 101.21 °, β = 109.98 °, γ = 106.27 °
Na ×2 at 0.3434 0.0019 0.6738; neighbours 6 O at 2.34–2.47 Å
Mg ×1 at 0.5000 0.5000 0.5000; neighbours 6 O at 2.06–2.09 Å
H ×2 at 0.2723 0.2422 0.1041; neighbours 1 O at 0.98 Å
H ×2 at 0.1471 0.0572 0.2064; neighbours 1 O at 0.99 Å
S ×2 at 0.9255 0.6084 0.2634; neighbours 3 O at 1.53 Å
O ×2 at 0.2667 0.7064 0.3645; neighbours 1 S at 1.53 Å, 1 Mg at 2.09 Å, 2 Na at 2.38–2.44 Å
O ×2 at 0.8576 0.7853 0.1445; neighbours 1 S at 1.53 Å, 1 Na at 2.34 Å
O ×2 at 0.8436 0.6888 0.4381; neighbours 1 S at 1.54 Å, 1 Mg at 2.06 Å, 2 Na at 2.43–2.47 Å
O ×2 at 0.3211 0.2049 0.2312; neighbours 2 H at 0.98 Å, 1 Mg at 2.09 Å, 1 Na at 2.37 Å
Volume 192.6 Å³ per formula unit, formation energy −1.727 eV/atom